Crystal structures (calculated, from a machine-learned potential, ±0.03 eV/atom)

### Pb2Mo2P3BrO15
Space group Cc (No. 9), 184 atoms in the conventional cell
Cell: a = 12.865 Å, b = 32.142 Å, c = 9.094 Å, β = 134.77 °
Mo ×4; neighbours 6 O at 1.67–2.11 Å
Mo ×4; neighbours 6 O at 1.65–2.15 Å
Mo ×4; neighbours 6 O at 1.65–2.17 Å
Mo ×4; neighbours 6 O at 1.67–2.12 Å
P ×4; neighbours 4 O at 1.53 Å
P ×4; neighbours 4 O at 1.52–1.54 Å
P ×4; neighbours 4 O at 1.52–1.55 Å
P ×4; neighbours 4 O at 1.52–1.55 Å
P ×4; neighbours 4 O at 1.53 Å
P ×4; neighbours 4 O at 1.53–1.55 Å
Pb ×4; neighbours 6 O at 2.47–3.04 Å, 2 Br at 2.95–3.50 Å
Pb ×4; neighbours 5 O at 2.47–2.85 Å, 1 Br at 2.91 Å
Pb ×4; neighbours 6 O at 2.38–2.89 Å, 2 Br at 2.97–3.41 Å
Pb ×4; neighbours 6 O at 2.40–2.94 Å, 1 Br at 2.95 Å
Br ×4; neighbours 3 Pb at 2.91–3.50 Å
Br ×4; neighbours 3 Pb at 2.95–3.41 Å
O ×4; neighbours 1 Mo at 1.65 Å
O ×4; neighbours 1 P at 1.54 Å, 1 Mo at 2.11 Å, 1 Pb at 2.68 Å
O ×4; neighbours 1 P at 1.55 Å, 1 Mo at 2.05 Å, 1 Pb at 2.85 Å
O ×4; neighbours 1 P at 1.53 Å, 1 Mo at 2.00 Å
O ×4; neighbours 1 P at 1.52 Å, 2 Pb at 2.40–2.67 Å
O ×4; neighbours 1 P at 1.53 Å, 1 Mo at 2.04 Å, 1 Pb at 2.82 Å
O ×4; neighbours 1 P at 1.53 Å, 2 Pb at 2.44–2.47 Å
O ×4; neighbours 1 P at 1.55 Å, 1 Mo at 2.17 Å, 1 Pb at 2.66 Å
O ×4; neighbours 1 P at 1.54 Å, 1 Mo at 2.06 Å, 1 Pb at 2.77 Å
O ×4; neighbours 1 P at 1.55 Å, 1 Mo at 2.12 Å, 1 Pb at 2.62 Å
O ×4; neighbours 1 P at 1.52 Å, 1 Mo at 2.05 Å
O ×4; neighbours 1 P at 1.54 Å, 1 Mo at 2.04 Å, 1 Pb at 3.04 Å
O ×4; neighbours 1 P at 1.52 Å, 2 Pb at 2.38–2.69 Å
O ×4; neighbours 1 P at 1.54 Å, 2 Pb at 2.41–2.47 Å
O ×4; neighbours 1 P at 1.53 Å, 1 Mo at 2.01 Å
O ×4; neighbours 1 Pb at 2.47 Å
O ×4; neighbours 1 Mo at 1.65 Å
O ×4; neighbours 1 P at 1.53 Å, 1 Mo at 2.02 Å
O ×4; neighbours 1 P at 1.54 Å, 1 Mo at 2.05 Å, 1 Pb at 2.75 Å
O ×4; neighbours 1 P at 1.53 Å, 1 Mo at 2.03 Å
O ×4; neighbours 1 P at 1.53 Å, 1 Mo at 2.02 Å
O ×4; neighbours 1 P at 1.54 Å, 1 Mo at 1.99 Å
O ×4; neighbours 1 P at 1.55 Å, 1 Mo at 2.15 Å, 1 Pb at 2.53 Å
O ×4; neighbours 1 Mo at 1.67 Å, 1 Pb at 2.94 Å
O ×4; neighbours 1 P at 1.54 Å, 1 Mo at 2.05 Å, 1 Pb at 2.86 Å
O ×4; neighbours 1 P at 1.53 Å, 1 Mo at 2.02 Å
O ×4; neighbours 1 P at 1.54 Å, 1 Mo at 2.02 Å
O ×4; neighbours 1 Pb at 2.52 Å
O ×4; neighbours 1 Mo at 1.67 Å, 1 Pb at 2.89 Å
O ×4; neighbours 1 P at 1.54 Å, 1 Mo at 2.07 Å, 1 Pb at 2.78 Å
Volume 333.7 Å³ per formula unit, formation energy -1.891 eV/atom

---

### Y2Hf2O7
Space group P4_12_12 (No. 92), 44 atoms in the conventional cell
Cell: a = 7.225 Å, c = 12.416 Å
Y ×8; neighbours 7 O at 2.19–2.52 Å
Hf ×8; neighbours 5 O at 1.96–2.25 Å
O ×8; neighbours 2 Hf at 2.00–2.25 Å, 2 Y at 2.31–2.43 Å
O ×8; neighbours 1 Hf at 1.97 Å, 3 Y at 2.33–2.52 Å
O ×8; neighbours 1 Hf at 1.99 Å, 2 Y at 2.19–2.24 Å
O ×4; neighbours 2 Hf at 1.96 Å
Volume 162.0 Å³ per formula unit, formation energy -3.800 eV/atom

Ternary oxides from As2O5 and oxides of group 3 (±0.1 eV)

element  reaction                  energy per formula unit of product (eV)  change in volume (%)
Sc       Sc2O3 + As2O5 = 2 ScAsO4  -1.07                                    -4.1
Y        Y2O3 + As2O5 = 2 YAsO4    -1.93                                    -1.5
La       La2O3 + As2O5 = 2 LaAsO4  -2.38                                    -0.5

Ternary oxides from I2O5 and oxides of group 3 (±0.2 eV)

| element | reaction | energy per formula unit of product (eV) |
| --- | --- | --- |
| Sc | Sc2O3 + 3 I2O5 = 2 ScI3O9 | -1.26 |
| Y | Y2O3 + 3 I2O5 = 2 YI3O9 | -2.00 |
| La | La2O3 + 3 I2O5 = 2 LaI3O9 | -2.63 |